# Relaxed crystal structures (calculated, ±0.7 kcal/mol per atom)

### Na2Zn2Si3Ge6S9O48
Space group P1 (No. 1), 210 atoms in the conventional cell
Cell: a = 8.172 Å, b = 14.109 Å, c = 21.633 Å, α = 89.47 °, β = 89.48 °, γ = 89.96 °
Na: neighbours 6 to 8 O at 2.22–3.05 Å
Zn: neighbours 6 O at 1.84–2.31 Å
Si: neighbours 4 O at 1.56–1.68 Å
Ge: neighbours 4 to 6 O at 1.70–2.15 Å
S: neighbours 4 O at 1.42–1.54 Å
O: neighbours 0 to 1 Si at 1.56–1.68 Å, 0 to 1 Zn at 1.84–2.31 Å, 0 to 1 Na at 2.22–3.05 Å, 0 to 1 Ge at 1.70–2.15 Å, 0 to 1 S at 1.42–1.54 Å
Volume 831.3 Å³ per formula unit, formation energy -2943 kcal/mol

### Na2ZnSiGeS2O12
Space group Cc (No. 9), 228 atoms in the conventional cell
Cell: a = 15.297 Å, b = 8.431 Å, c = 21.734 Å, β = 92.49 °
Na ×4 at 0.3052 0.3196 0.2349; neighbours 7 O at 2.21–2.90 Å
Na ×4 at 0.4779 0.8150 0.6036; neighbours 8 O at 2.24–2.92 Å
Na ×4 at 0.0350 0.2847 0.9164; neighbours 7 O at 2.28–2.85 Å
Na ×4 at 0.4818 0.5337 0.5028; neighbours 6 O at 2.26–2.90 Å
Na ×4 at 0.1407 0.4844 0.8107; neighbours 6 O at 2.21–3.01 Å
Na ×4 at 0.3120 0.9767 0.1630; neighbours 8 O at 2.30–2.88 Å
Zn ×4 at 0.0369 0.0264 0.3540; neighbours 5 O at 1.91–2.19 Å
Zn ×4 at 0.1434 0.4741 0.6682; neighbours 5 O at 1.87–2.23 Å
Zn ×4 at 0.3385 0.0625 0.0217; neighbours 6 O at 1.94–2.31 Å
Si ×4 at 0.4938 0.2373 0.2521; neighbours 4 O at 1.59–1.71 Å
Si ×4 at 0.3051 0.6046 0.5923; neighbours 4 O at 1.57–1.69 Å
Si ×4 at 0.4999 0.1435 0.9339; neighbours 4 O at 1.57–1.73 Å
Ge ×4 at 0.4636 0.4569 0.6625; neighbours 5 O at 1.77–1.89 Å
Ge ×4 at 0.1875 0.5743 0.9821; neighbours 4 O at 1.69–1.80 Å
Ge ×4 at 0.3669 0.0145 0.3261; neighbours 5 O at 1.73–1.94 Å
S ×4 at 0.3561 0.6749 0.2651; neighbours 4 O at 1.43–1.52 Å
S ×4 at 0.1322 0.1608 0.2438; neighbours 4 O at 1.45–1.51 Å
S ×4 at 0.1644 0.1540 0.5774; neighbours 4 O at 1.44–1.54 Å
S ×4 at 0.0013 0.6674 0.5785; neighbours 4 O at 1.44–1.51 Å
S ×4 at 0.3365 0.7144 0.9181; neighbours 4 O at 1.43–1.53 Å
S ×4 at 0.2188 0.1482 0.9000; neighbours 4 O at 1.44–1.53 Å
O ×4 at 0.0175 0.8179 0.3170; neighbours 1 Si at 1.59 Å, 1 Zn at 1.95 Å, 1 Na at 2.33 Å
O ×4 at 0.4239 0.6311 0.3090; neighbours 1 S at 1.43 Å, 1 Zn at 2.14 Å
O ×4 at 0.1263 0.1498 0.3106; neighbours 1 S at 1.46 Å, 1 Zn at 1.99 Å
O ×4 at 0.4449 0.6437 0.6992; neighbours 1 Si at 1.68 Å, 1 Ge at 1.79 Å, 2 Na at 2.33–2.60 Å
O ×4 at 0.0636 0.9505 0.7163; neighbours 1 S at 1.51 Å, 1 Ge at 1.89 Å
O ×4 at 0.3913 0.3196 0.7006; neighbours 1 S at 1.52 Å, 1 Ge at 1.82 Å, 1 Na at 2.88 Å
O ×4 at 0.1989 0.2585 0.6255; neighbours 1 S at 1.45 Å, 1 Zn at 2.23 Å, 1 Na at 2.73 Å
O ×4 at 0.0666 0.5408 0.5911; neighbours 1 S at 1.48 Å, 1 Zn at 2.08 Å, 1 Na at 2.36 Å
O ×4 at 0.2504 0.5661 0.6502; neighbours 1 Si at 1.57 Å, 1 Zn at 1.87 Å, 1 Na at 2.21 Å
O ×4 at 0.1593 0.7563 0.0154; neighbours 1 S at 1.54 Å, 1 Ge at 1.76 Å
O ×4 at 0.2531 0.4568 0.0270; neighbours 1 Si at 1.68 Å, 1 Ge at 1.69 Å
O ×4 at 0.0102 0.2630 0.0187; neighbours 1 S at 1.44 Å, 2 Na at 2.28–2.56 Å
O ×4 at 0.3323 0.8404 0.9622; neighbours 1 S at 1.43 Å, 1 Zn at 2.28 Å
O ×4 at 0.2767 0.1789 0.9532; neighbours 1 S at 1.45 Å, 1 Zn at 1.99 Å
O ×4 at 0.4534 0.1267 0.9970; neighbours 1 Si at 1.58 Å, 1 Zn at 1.94 Å, 2 Na at 2.38–2.90 Å
O ×4 at 0.3406 0.2276 0.3532; neighbours 1 S at 1.50 Å, 1 Ge at 1.94 Å, 1 Na at 2.72 Å
O ×4 at 0.4540 0.9630 0.3755; neighbours 1 Si at 1.68 Å, 1 Ge at 1.73 Å, 1 Na at 2.60 Å
O ×4 at 0.2625 0.9773 0.3607; neighbours 1 S at 1.53 Å, 1 Ge at 1.82 Å
O ×4 at 0.4066 0.3964 0.4288; neighbours 1 S at 1.43 Å, 2 Na at 2.26–2.51 Å
O ×4 at 0.0202 0.1794 0.4173; neighbours 1 Si at 1.57 Å, 1 Zn at 1.91 Å, 1 Na at 2.32 Å
O ×4 at 0.1370 0.9253 0.4175; neighbours 1 S at 1.46 Å, 1 Zn at 2.19 Å, 1 Na at 2.36 Å
O ×4 at 0.0739 0.1089 0.5865; neighbours 1 S at 1.46 Å, 2 Na at 2.32–2.34 Å
O ×4 at 0.0234 0.7936 0.6263; neighbours 1 S at 1.51 Å, 1 Ge at 1.85 Å
O ×4 at 0.3994 0.5003 0.5946; neighbours 1 Si at 1.69 Å, 1 Ge at 1.77 Å, 2 Na at 2.42–2.92 Å
O ×4 at 0.0693 0.3598 0.7212; neighbours 1 Si at 1.59 Å, 1 Zn at 1.91 Å, 2 Na at 2.43–2.88 Å
O ×4 at 0.1155 0.6739 0.7272; neighbours 1 S at 1.46 Å, 1 Zn at 2.17 Å, 2 Na at 2.44–2.90 Å
O ×4 at 0.2799 0.4243 0.7649; neighbours 1 S at 1.43 Å, 2 Na at 2.29–2.44 Å
O ×4 at 0.2491 0.6253 0.9160; neighbours 1 S at 1.53 Å, 1 Ge at 1.80 Å, 1 Na at 3.01 Å
O ×4 at 0.2036 0.2915 0.8653; neighbours 1 S at 1.44 Å, 2 Na at 2.21–2.85 Å
O ×4 at 0.0929 0.5277 0.9404; neighbours 1 Ge at 1.72 Å, 1 Si at 1.73 Å, 2 Na at 2.28–2.96 Å
O ×4 at 0.2212 0.9796 0.0681; neighbours 1 S at 1.44 Å, 1 Zn at 2.21 Å, 1 Na at 2.44 Å
O ×4 at 0.3327 0.2139 0.0890; neighbours 1 Si at 1.59 Å, 1 Zn at 1.95 Å, 2 Na at 2.24–2.59 Å
O ×4 at 0.4136 0.8946 0.0891; neighbours 1 S at 1.47 Å, 1 Zn at 2.31 Å, 2 Na at 2.39–2.65 Å
O ×4 at 0.4079 0.1100 0.2609; neighbours 1 Si at 1.71 Å, 1 Ge at 1.77 Å, 2 Na at 2.42–2.77 Å
O ×4 at 0.3313 0.8452 0.2725; neighbours 1 S at 1.50 Å, 1 Ge at 1.91 Å, 1 Na at 2.63 Å
O ×4 at 0.2167 0.1062 0.2247; neighbours 1 S at 1.45 Å, 2 Na at 2.26–2.30 Å
Volume 233.4 Å³ per formula unit, formation energy -869 kcal/mol

### Na4ZnSi3Ge3S3O24
Space group P1 (No. 1), 114 atoms in the conventional cell
Cell: a = 8.573 Å, b = 8.585 Å, c = 21.558 Å, α = 86.39 °, β = 85.03 °, γ = 61.00 °
Na: neighbours 6 to 8 O at 2.17–2.98 Å
Zn: neighbours 5 to 6 O at 1.90–2.28 Å
Si: neighbours 4 O at 1.55–1.70 Å
Ge: neighbours 4 to 6 O at 1.70–2.12 Å
S: neighbours 4 O at 1.42–1.55 Å
O: neighbours 0 to 1 Si at 1.55–1.70 Å, 0 to 1 Zn at 1.90–2.28 Å, 0 to 3 Na at 2.17–2.98 Å, 0 to 1 S at 1.42–1.55 Å, 0 to 1 Ge at 1.70–2.12 Å
Volume 460.7 Å³ per formula unit, formation energy -1842 kcal/mol

### Na6Zn3Si2GeS4O24
Space group P1 (No. 1), 120 atoms in the conventional cell
Cell: a = 8.602 Å, b = 8.898 Å, c = 21.955 Å, α = 83.67 °, β = 88.57 °, γ = 62.57 °
Na: neighbours 5 to 9 O at 2.21–3.01 Å
Zn: neighbours 4 to 5 O at 1.85–2.34 Å
Si: neighbours 4 O at 1.58–1.70 Å
Ge: neighbours 4 to 5 O at 1.71–1.99 Å
S: neighbours 4 O at 1.43–1.55 Å
O: neighbours 0 to 1 S at 1.43–1.55 Å, 0 to 1 Zn at 1.85–2.34 Å, 0 to 3 Na at 2.21–3.01 Å, 0 to 1 Si at 1.58–1.70 Å, 0 to 1 Ge at 1.71–1.99 Å
Volume 493.9 Å³ per formula unit, formation energy -1899 kcal/mol

### Na6Zn2Si5Ge6S7O48
Space group P1 (No. 1), 222 atoms in the conventional cell
Cell: a = 8.604 Å, b = 14.220 Å, c = 21.968 Å, α = 92.22 °, β = 91.14 °, γ = 90.94 °
Na: neighbours 6 to 9 O at 2.17–3.04 Å
Zn: neighbours 4 to 5 O at 1.87–2.28 Å
Si: neighbours 4 O at 1.56–1.71 Å
Ge: neighbours 4 to 6 O at 1.69–2.23 Å
S: neighbours 4 O at 1.41–1.59 Å
O: neighbours 0 to 1 S at 1.41–1.59 Å, 0 to 1 Ge at 1.69–2.23 Å, 0 to 1 Si at 1.56–1.71 Å, 0 to 4 Na at 2.17–3.04 Å, 0 to 1 Zn at 1.87–2.28 Å
Volume 894.9 Å³ per formula unit, formation energy -3437 kcal/mol

### Na6ZnSi6Ge7S6O48
Space group P1 (No. 1), 222 atoms in the conventional cell
Cell: a = 8.411 Å, b = 14.535 Å, c = 21.999 Å, α = 89.49 °, β = 87.28 °, γ = 89.03 °
Na: neighbours 5 to 8 O at 2.19–3.05 Å
Zn: neighbours 5 to 6 O at 1.93–2.22 Å
Si: neighbours 4 O at 1.56–1.69 Å
Ge: neighbours 4 to 6 O at 1.70–2.22 Å
S: neighbours 4 O at 1.41–1.57 Å
O: neighbours 0 to 1 Si at 1.56–1.69 Å, 0 to 1 Ge at 1.70–2.22 Å, 0 to 1 S at 1.41–1.57 Å, 0 to 3 Na at 2.19–3.05 Å, 0 to 1 Zn at 1.93–2.22 Å
Volume 895.3 Å³ per formula unit, formation energy -3578 kcal/mol

### Na10Zn6Si3Ge2S9O48
Space group P1 (No. 1), 234 atoms in the conventional cell
Cell: a = 8.952 Å, b = 14.774 Å, c = 21.778 Å, α = 89.38 °, β = 89.10 °, γ = 89.37 °
Na: neighbours 5 to 9 O at 2.17–3.04 Å
Zn: neighbours 4 to 6 O at 1.83–2.35 Å
Si: neighbours 4 O at 1.58–1.71 Å
Ge: neighbours 4 to 6 O at 1.71–2.05 Å
S: neighbours 4 O at 1.43–1.61 Å
O: neighbours 0 to 1 Si at 1.58–1.71 Å, 0 to 1 Zn at 1.83–2.35 Å, 0 to 3 Na at 2.17–3.04 Å, 0 to 1 S at 1.43–1.61 Å, 0 to 1 Ge at 1.71–2.05 Å
Volume 959.8 Å³ per formula unit, formation energy -3565 kcal/mol

### Na2Zr4Si5Ge4S7O48
Space group P1 (No. 1), 210 atoms in the conventional cell
Cell: a = 8.453 Å, b = 14.568 Å, c = 22.424 Å, α = 86.35 °, β = 89.45 °, γ = 89.95 °
Na: neighbours 5 to 7 O at 2.24–3.04 Å
Zr: neighbours 6 to 7 O at 1.91–2.47 Å
Si: neighbours 4 O at 1.58–1.66 Å
Ge: neighbours 4 to 6 O at 1.70–2.22 Å
S: neighbours 4 O at 1.41–1.53 Å
O: neighbours 0 to 1 Si at 1.58–1.66 Å, 0 to 1 Zr at 1.91–2.47 Å, 0 to 1 S at 1.41–1.53 Å, 0 to 1 Ge at 1.70–2.22 Å, 0 to 1 Na at 2.24–3.04 Å
Volume 918.6 Å³ per formula unit, formation energy -3723 kcal/mol